## Relaxed crystal structures (calculated, machine-learned potential, ±0.03 eV per atom)

### Li2CoCl4
Space group Cmmm (No. 65), 14 atoms in the conventional cell
Cell: a = 7.145 Å, b = 10.154 Å, c = 3.562 Å
Li ×4 at 0.2500 0.7500 0.5000; neighbours 6 Cl at 2.52–2.54 Å
Co ×2 at 0.0000 0.0000 0.0000; neighbours 6 Cl at 2.44 Å
Cl ×4 at 0.7652 0.0000 0.5000; neighbours 2 Co at 2.45 Å, 2 Li at 2.54 Å
Cl ×4 at 0.5000 0.7400 0.0000; neighbours 1 Co at 2.44 Å, 4 Li at 2.52 Å
Volume 129.2 Å³ per formula unit, formation energy -11.76 eV per formula unit

### Li2CoCl4
Space group Imma (No. 74), 28 atoms in the conventional cell
Cell: a = 7.226 Å, b = 7.255 Å, c = 9.671 Å
Li ×4 at 0.5000 0.5000 0.5000; neighbours 6 Cl at 2.47–2.62 Å
Li ×4 at 0.2500 0.7500 0.2500; neighbours 6 Cl at 2.47–2.49 Å
Co ×4 at 0.0000 0.0000 0.5000; neighbours 6 Cl at 2.37–2.50 Å
Cl ×8 at 0.0000 0.5138 0.2547; neighbours 1 Co at 2.37 Å, 3 Li at 2.47–2.49 Å
Cl ×8 at 0.2615 0.2500 0.0055; neighbours 3 Li at 2.47–2.62 Å, 2 Co at 2.50 Å
Volume 126.8 Å³ per formula unit, formation energy -11.35 eV per formula unit

### Li2CoCl4
Space group P4_122 (No. 91), 28 atoms in the conventional cell
Cell: a = 7.122 Å, c = 10.133 Å
Li ×4 at 0.5000 0.2508 0.0000; neighbours 6 Cl at 2.47–2.58 Å
Li ×4 at 0.2471 0.5000 0.2500; neighbours 6 Cl at 2.48–2.60 Å
Co ×4 at 0.0000 0.2482 0.5000; neighbours 6 Cl at 2.41–2.47 Å
Cl ×8 at 0.2491 0.4876 0.5060; neighbours 1 Co at 2.46 Å, 4 Li at 2.47–2.60 Å
Cl ×8 at 0.7525 0.9942 0.9875; neighbours 2 Co at 2.41–2.47 Å, 2 Li at 2.49–2.57 Å
Volume 128.5 Å³ per formula unit, formation energy -11.61 eV per formula unit

### Sr3MgCo2Cl2O5
Space group P4mm (No. 99), 13 atoms in the conventional cell
Cell: a = 3.894 Å, c = 13.205 Å
Sr ×1 at 0.5000 0.5000 0.9272; neighbours 8 O at 2.62–2.83 Å
Sr ×1 at 0.0000 0.0000 0.3405; neighbours 4 O at 2.76 Å, 5 Cl at 2.93–3.07 Å
Sr ×1 at 0.5000 0.5000 0.6751; neighbours 4 O at 2.50 Å, 5 Cl at 3.07–3.42 Å
Mg ×1 at 0.0000 0.0000 0.1170; neighbours 5 O at 1.88–2.19 Å
Co ×1 at 0.0000 0.0000 0.8145; neighbours 5 O at 1.97–2.12 Å
Co ×1 at 0.5000 0.5000 0.1887; neighbours 4 O at 1.95 Å
Cl ×1 at 0.0000 0.0000 0.5731; neighbours 5 Sr at 3.07 Å
Cl ×1 at 0.5000 0.5000 0.4161; neighbours 5 Sr at 2.93–3.42 Å
O ×1 at 0.0000 0.0000 0.9750; neighbours 1 Mg at 1.88 Å, 1 Co at 2.12 Å, 4 Sr at 2.83 Å
O ×2 at 0.0000 0.5000 0.7941; neighbours 2 Co at 1.97 Å, 4 Sr at 2.50–2.62 Å
O ×2 at 0.0000 0.5000 0.1924; neighbours 2 Co at 1.95 Å, 2 Mg at 2.19 Å, 2 Sr at 2.76 Å
Volume 200.3 Å³ per formula unit, formation energy -30.72 eV per formula unit

### Sr3MgCo2Cl2O5
Space group Imm2 (No. 44), 26 atoms in the conventional cell
Cell: a = 3.560 Å, b = 4.405 Å, c = 29.481 Å
Sr ×2 at 0.5000 0.5000 0.4991; neighbours 8 O at 2.65–2.83 Å
Sr ×2 at 0.0000 0.0000 0.1187; neighbours 4 O at 2.33–2.37 Å
Sr ×2 at 0.5000 0.5000 0.3794; neighbours 4 O at 2.33–2.36 Å, 4 Cl at 3.62 Å
Mg ×2 at 0.5000 0.0000 0.2461; neighbours 4 Cl at 2.43 Å
Co ×2 at 0.0000 0.0000 0.4351; neighbours 5 O at 1.88–2.20 Å
Co ×2 at 0.5000 0.5000 0.0629; neighbours 5 O at 1.88–2.20 Å
Cl ×2 at 0.0000 0.0000 0.3026; neighbours 2 Mg at 2.44 Å, 4 Sr at 3.62 Å
Cl ×2 at 0.5000 0.5000 0.2114; neighbours 2 Mg at 2.43 Å
O ×2 at 0.0000 0.0000 0.4990; neighbours 2 Co at 1.88 Å, 4 Sr at 2.83 Å
O ×2 at 0.0000 0.5000 0.4319; neighbours 2 Co at 2.20 Å, 4 Sr at 2.36–2.66 Å
O ×2 at 0.5000 0.0000 0.4054; neighbours 2 Co at 1.98 Å, 2 Sr at 2.33 Å
O ×2 at 0.0000 0.5000 0.0925; neighbours 2 Co at 1.98 Å, 2 Sr at 2.33 Å
O ×2 at 0.5000 0.0000 0.0657; neighbours 2 Co at 2.20 Å, 4 Sr at 2.37–2.65 Å
Volume 231.1 Å³ per formula unit, formation energy -26.78 eV per formula unit

### Na2Co5Mo4Cl4O16
Space group C2/m (No. 12), 62 atoms in the conventional cell
Cell: a = 10.693 Å, b = 8.806 Å, c = 10.608 Å, β = 109.90 °
Na ×4 at 0.1744 0.5000 0.0090; neighbours 3 O at 2.35–2.77 Å, 4 Cl at 2.96–3.09 Å
Co ×2 at 0.5000 0.5000 0.0000; neighbours 2 O at 2.01 Å, 4 Cl at 2.50 Å
Co ×8 at 0.2360 0.3213 0.6346; neighbours 5 O at 2.01–2.18 Å, 1 Cl at 2.42 Å
Mo ×4 at 0.4604 0.5000 0.3094; neighbours 4 O at 1.74–1.80 Å
Mo ×4 at 0.0531 0.5000 0.3457; neighbours 4 O at 1.71–1.81 Å
Cl ×8 at 0.1654 0.8039 0.1240; neighbours 2 Co at 2.42–2.50 Å, 2 Na at 2.96–3.09 Å
O ×4 at 0.4028 0.5000 0.1325; neighbours 1 Mo at 1.76 Å, 1 Co at 2.01 Å, 1 Na at 2.35 Å
O ×4 at 0.6399 0.5000 0.3718; neighbours 1 Mo at 1.80 Å, 2 Co at 2.07 Å
O ×4 at 0.8938 0.5000 0.3705; neighbours 1 Mo at 1.81 Å, 2 Co at 2.09 Å
O ×4 at 0.0245 0.5000 0.1765; neighbours 1 Mo at 1.71 Å, 2 Na at 2.35–2.77 Å
O ×8 at 0.1485 0.6640 0.4167; neighbours 1 Mo at 1.78 Å, 2 Co at 2.05–2.18 Å
O ×8 at 0.8974 0.8386 0.3621; neighbours 1 Mo at 1.74 Å, 1 Co at 2.01 Å
Volume 469.6 Å³ per formula unit, formation energy -54.60 eV per formula unit

### CoN3Cl5
Space group Pnma (No. 62), 36 atoms in the conventional cell
Cell: a = 7.708 Å, b = 10.182 Å, c = 12.393 Å
Co ×4 at 0.3224 0.2500 0.9019; neighbours 4 Cl at 2.12 Å
N ×4 at 0.4238 0.2500 0.3648; neighbours 1 Cl at 1.60 Å
N ×8 at 0.3820 0.0103 0.1740
Cl ×4 at 0.3744 0.2500 0.7343; neighbours 1 Co at 2.12 Å
Cl ×4 at 0.0575 0.2500 0.5099; neighbours 1 Co at 2.12 Å
Cl ×4 at 0.0957 0.2500 0.2078; neighbours 1 N at 1.60 Å
Cl ×8 at 0.1789 0.0794 0.9414; neighbours 1 Co at 2.12 Å
Volume 243.1 Å³ per formula unit, formation energy 10.93 eV per formula unit

### CoN5Cl3
Space group P2_1/c (No. 14), 36 atoms in the conventional cell
Cell: a = 7.559 Å, b = 4.810 Å, c = 20.362 Å, β = 98.84 °
Co ×4 at 0.6977 0.1754 0.7242; neighbours 3 N at 1.58–1.68 Å
N ×4 at 0.7216 0.3505 0.7906; neighbours 1 Co at 1.58 Å
N ×4 at 0.8118 0.8802 0.7293; neighbours 1 Co at 1.66 Å
N ×4 at 0.5925 0.2877 0.6502; neighbours 1 Cl at 1.61 Å, 1 Co at 1.68 Å
N ×4 at 0.9116 0.2962 0.0733; neighbours 1 N at 1.22 Å, 1 Cl at 1.75 Å
N ×4 at 0.8183 0.2750 0.5218; neighbours 1 N at 1.22 Å, 1 Cl at 1.77 Å
Cl ×4 at 0.7233 0.9727 0.4813; neighbours 1 N at 1.77 Å
Cl ×4 at 0.4972 0.0516 0.8907; neighbours 1 N at 1.61 Å
Cl ×4 at 0.9924 0.4991 0.3862; neighbours 1 N at 1.75 Å
Volume 182.9 Å³ per formula unit, formation energy 11.99 eV per formula unit

---

## Relaxed crystal structures (±3 kJ/mol per atom)

### CoN6Cl2
Space group P1 (No. 1), 9 atoms in the conventional cell
Cell: a = 5.256 Å, b = 5.841 Å, c = 6.842 Å, α = 108.72 °, β = 102.82 °, γ = 100.58 °
Co ×1 at 0.1357 0.0057 0.9313
N ×1 at 0.6380 0.4452 0.6563
N ×1 at 0.4507 0.4454 0.5464
N ×1 at 0.3361 0.0032 0.7701
N ×1 at 0.9187 0.2178 0.0921
N ×1 at 0.2351 0.8846 0.1182
N ×1 at 0.8189 0.3450 0.1827
Cl ×1 at 0.0235 0.9508 0.5671
Cl ×1 at 0.4431 0.7025 0.1358
Volume 186.4 Å³ per formula unit, formation energy 512 kJ/mol

### CoN5Cl3
Space group P-1 (No. 2), 36 atoms in the conventional cell
Cell: a = 6.025 Å, b = 6.263 Å, c = 15.039 Å, α = 89.83 °, β = 88.34 °, γ = 89.66 °
Co ×2 at 0.6383 0.6523 0.8808
Co ×2 at 0.6399 0.8482 0.3809
N ×2 at 0.5863 0.8323 0.8027
N ×2 at 0.5895 0.6693 0.3029
N ×2 at 0.6471 0.3400 0.8692
N ×2 at 0.6469 0.1607 0.3693
N ×2 at 0.7176 0.7451 0.9863
N ×2 at 0.7194 0.7536 0.4865
N ×2 at 0.9391 0.6580 0.8228
N ×2 at 0.3250 0.8491 0.4134
N ×2 at 0.6768 0.3473 0.0866
N ×2 at 0.0592 0.1581 0.6770
Cl ×2 at 0.8145 0.3409 0.1722
Cl ×2 at 0.8127 0.1585 0.6721
Cl ×2 at 0.1081 0.7283 0.5977
Cl ×2 at 0.5741 0.8049 0.0751
Cl ×2 at 0.4244 0.3064 0.4248
Cl ×2 at 0.8930 0.2267 0.9017
Volume 141.8 Å³ per formula unit, formation energy 1455 kJ/mol

### CoN6Cl3
Space group P1 (No. 1), 10 atoms in the conventional cell
Cell: a = 4.391 Å, b = 6.498 Å, c = 7.103 Å, α = 64.47 °, β = 83.13 °, γ = 73.32 °
Co ×1 at 0.9229 0.8702 0.9515
N ×1 at 0.9948 0.9446 0.2668
N ×1 at 0.1893 0.3153 0.1360
N ×1 at 0.8657 0.7969 0.2593
N ×1 at 0.6865 0.9783 0.7552
N ×1 at 0.0799 0.0490 0.0634
N ×1 at 0.1934 0.2356 0.0042
Cl ×1 at 0.4444 0.1345 0.5568
Cl ×1 at 0.7528 0.6116 0.4935
Cl ×1 at 0.3701 0.5642 0.0134
Volume 175.2 Å³ per formula unit, formation energy 857 kJ/mol